Crystal structures (calculated, ±0.05 eV per atom)

Tl9SbTe6
Space group I4 (No. 79), 32 atoms in the conventional cell
Cell: a = 8.743 Å, c = 12.942 Å
Tl ×8 at 0.8476 0.6409 0.3471; neighbours 4 Te at 3.15–3.50 Å, 3 Tl at 3.44–3.50 Å
Tl ×8 at 0.8531 0.3517 0.1674; neighbours 4 Te at 3.14–3.53 Å, 3 Tl at 3.44–3.50 Å
Tl ×2 at 0.0000 0.0000 0.0055; neighbours 6 Te at 3.27–3.45 Å
Sb ×2 at 0.0000 0.0000 0.4983; neighbours 6 Te at 2.92–3.30 Å
Te ×2 at 0.0000 0.0000 0.2724; neighbours 1 Sb at 2.92 Å, 1 Tl at 3.45 Å
Te ×8 at 0.1753 0.3507 0.0074; neighbours 1 Sb at 3.13 Å, 7 Tl at 3.14–3.50 Å
Te ×2 at 0.5000 0.5000 0.2529; neighbours 9 Tl at 3.27–3.53 Å, 1 Sb at 3.30 Å
Volume 494.7 Å³ per formula unit, formation energy -4.09 eV per formula unit

WSbO7
Space group Cc (No. 9), 36 atoms in the conventional cell
Cell: a = 9.813 Å, b = 10.547 Å, c = 7.132 Å, β = 131.85 °
Sb ×4 at 0.5174 0.9995 0.4929; neighbours 6 O at 1.91–2.11 Å
W ×4 at 0.7476 0.7279 0.5049; neighbours 6 O at 1.76–2.26 Å
O ×4 at 0.5139 0.6947 0.2531; neighbours 2 W at 1.76–2.11 Å
O ×4 at 0.0214 0.5648 0.2472; neighbours 2 Sb at 1.91 Å
O ×4 at 0.8438 0.3681 0.9004; neighbours 1 W at 1.85 Å, 1 Sb at 1.95 Å
O ×4 at 0.7025 0.8734 0.6017; neighbours 1 W at 1.85 Å, 1 Sb at 1.95 Å
O ×4 at 0.8134 0.3799 0.2496; neighbours 1 W at 1.80 Å, 1 Sb at 1.99 Å
O ×4 at 0.7267 0.8692 0.2486; neighbours 1 O at 1.33 Å, 1 Sb at 2.11 Å, 1 W at 2.26 Å
O ×4 at 0.8632 0.1267 0.7516; neighbours 1 O at 1.33 Å
Volume 137.5 Å³ per formula unit, formation energy -12.32 eV per formula unit

ZnH12SiO6F6
Space group R-3 (No. 148), 78 atoms in the conventional cell
Cell: a = 9.302 Å, c = 9.497 Å
Zn ×3 at 0.0000 0.0000 0.0000; neighbours 6 O at 2.08 Å
Si ×3 at 0.0000 0.0000 0.5000; neighbours 6 F at 1.69 Å
H ×18 at 0.8108 0.8390 0.7780; neighbours 1 O at 0.97 Å
H ×18 at 0.8638 0.6294 0.4512; neighbours 1 O at 0.97 Å
O ×18 at 0.8487 0.5188 0.4574; neighbours 2 H at 0.97 Å, 1 Zn at 2.08 Å
F ×18 at 0.8294 0.9244 0.6025; neighbours 1 Si at 1.69 Å
Volume 237.2 Å³ per formula unit, formation energy -46.39 eV per formula unit

Li3BH6
Space group P1 (No. 1), 20 atoms in the conventional cell
Cell: a = 4.770 Å, b = 5.769 Å, c = 7.174 Å, α = 71.28 °, β = 83.08 °, γ = 87.55 °
Li ×1 at 0.4814 0.9695 0.6810; neighbours 5 H at 1.81–2.24 Å, 2 B at 2.41 Å
Li ×1 at 0.4696 0.4086 0.3460; neighbours 4 H at 1.83–2.06 Å, 1 B at 2.42 Å
Li ×1 at 0.9577 0.3327 0.5779; neighbours 3 H at 1.78–2.41 Å, 1 B at 2.36 Å
Li ×1 at 0.0965 0.8032 0.5358; neighbours 4 H at 1.94–2.28 Å, 2 B at 2.53–2.57 Å
Li ×1 at 0.6956 0.4838 0.9014; neighbours 4 H at 1.81–2.08 Å, 2 B at 2.45–2.49 Å
Li ×1 at 0.5962 0.9484 0.2366; neighbours 4 H at 1.81–2.26 Å, 2 B at 2.37–2.43 Å
B ×1 at 0.6076 0.6409 0.5472; neighbours 2 H at 1.26 Å, 7 Li at 2.36–2.57 Å
B ×1 at 0.8006 0.8816 0.9307; neighbours 4 H at 1.21–1.23 Å, 3 Li at 2.41–2.45 Å
H ×1 at 0.6132 0.2794 0.1524; neighbours 3 Li at 1.81–1.83 Å
H ×1 at 0.4425 0.6445 0.6969; neighbours 1 B at 1.26 Å, 3 Li at 1.86–2.13 Å
H ×1 at 0.7608 0.0765 0.8030; neighbours 1 B at 1.23 Å, 2 Li at 1.90–1.97 Å
H ×1 at 0.7039 0.8579 0.4889; neighbours 1 B at 1.27 Å, 3 Li at 1.85–1.94 Å
H ×1 at 0.9602 0.7511 0.8626; neighbours 1 B at 1.22 Å, 2 Li at 1.96–2.28 Å
H ×1 at 0.2142 0.3455 0.8433; neighbours 1 Li at 2.41 Å
H ×1 at 0.1444 0.4420 0.1855; neighbours 1 Li at 2.01 Å
H ×1 at 0.1411 0.2411 0.9233
H ×1 at 0.9087 0.9223 0.0609; neighbours 1 B at 1.21 Å, 1 Li at 1.87 Å
H ×1 at 0.5693 0.7833 0.9937; neighbours 1 B at 1.23 Å, 3 Li at 2.08–2.26 Å
H ×1 at 0.1141 0.5559 0.2133; neighbours 1 Li at 2.06 Å
H ×1 at 0.2225 0.1316 0.5195; neighbours 4 Li at 1.78–2.01 Å
Volume 92.8 Å³ per formula unit, formation energy -1.61 eV per formula unit

WF5
Space group C2/c (No. 15), 24 atoms in the conventional cell
Cell: a = 5.188 Å, b = 9.299 Å, c = 7.264 Å, β = 106.75 °
W ×4 at 0.2500 0.7500 0.5000; neighbours 6 F at 1.83–2.01 Å
F ×8 at 0.5376 0.6507 0.4531; neighbours 1 W at 1.87 Å
F ×8 at 0.3368 0.9032 0.3716; neighbours 1 W at 1.83 Å
F ×4 at 0.5000 0.8181 0.7500; neighbours 2 W at 2.01 Å
Volume 83.9 Å³ per formula unit, formation energy -14.81 eV per formula unit

La9Sb16Br3
Space group P6_3/m (No. 176), 56 atoms in the conventional cell
Cell: a = 21.226 Å, c = 4.275 Å
La ×6 at 0.5413 0.3091 0.2500; neighbours 9 Sb at 3.25–3.38 Å, 5 La at 4.24–4.45 Å
La ×6 at 0.8490 0.7542 0.7500; neighbours 3 Br at 3.01–3.08 Å, 6 Sb at 3.36–3.48 Å, 1 La at 4.52 Å
La ×6 at 0.3935 0.4011 0.2500; neighbours 9 Sb at 3.28–3.42 Å, 6 La at 4.27–4.86 Å
Sb ×6 at 0.5873 0.1031 0.7500; neighbours 2 Sb at 3.02 Å, 5 La at 3.28–3.42 Å
Sb ×6 at 0.0103 0.2854 0.2500; neighbours 2 Sb at 3.09 Å, 5 La at 3.29–3.48 Å
Sb ×6 at 0.1312 0.3576 0.7500; neighbours 4 Sb at 3.07–3.09 Å, 4 La at 3.37–3.39 Å
Sb ×6 at 0.4282 0.1781 0.7500; neighbours 4 Sb at 3.07–3.11 Å, 4 La at 3.36–3.37 Å
Sb ×6 at 0.6291 0.4915 0.2500; neighbours 4 Sb at 3.02–3.11 Å, 4 La at 3.33–3.35 Å
Sb ×2 at 0.3333 0.6667 0.2500; neighbours 6 La at 3.25 Å
Br ×6 at 0.1479 0.0990 0.2500; neighbours 3 La at 3.01–3.08 Å
Volume 834.0 Å³ per formula unit, formation energy -34.24 eV per formula unit